## Relaxed crystal structures (calculated, machine-learned potential, ±0.03 eV per atom)

MgMoW2Se4S2
Space group Cm (No. 8), 20 atoms in the conventional cell
Cell: a = 5.601 Å, b = 3.234 Å, c = 21.678 Å, β = 90.01 °
Mg ×2; neighbours 1 S at 2.74 Å, 1 Se at 2.90 Å
Mo ×2; neighbours 6 Se at 2.51 Å
W ×2; neighbours 6 S at 2.42 Å
W ×2; neighbours 6 Se at 2.52 Å
Se ×2; neighbours 3 Mo at 2.51 Å
Se ×2; neighbours 3 W at 2.52 Å
Se ×2; neighbours 3 W at 2.52 Å, 1 Mg at 2.90 Å
Se ×2; neighbours 3 Mo at 2.51 Å
S ×2; neighbours 3 W at 2.42 Å, 1 Mg at 2.74 Å
S ×2; neighbours 3 W at 2.42 Å
Volume 196.3 Å³ per formula unit, formation energy -6.60 eV per formula unit

MgMoW3Se6S2
Space group R3m (No. 160), 39 atoms in the conventional cell
Cell: a = 3.241 Å, c = 84.807 Å
Mg ×3; neighbours 2 Se at 2.89 Å
Mo ×3; neighbours 6 Se at 2.51 Å
W ×3; neighbours 6 Se at 2.52 Å
W ×3; neighbours 6 S at 2.42 Å
W ×3; neighbours 6 Se at 2.52 Å
Se ×3; neighbours 3 Mo at 2.51 Å
Se ×3; neighbours 3 W at 2.52 Å, 1 Mg at 2.89 Å
Se ×3; neighbours 3 W at 2.52 Å, 1 Mg at 2.89 Å
Se ×3; neighbours 3 W at 2.52 Å
Se ×3; neighbours 3 Mo at 2.51 Å
Se ×3; neighbours 3 W at 2.52 Å
S ×3; neighbours 3 W at 2.42 Å
S ×3; neighbours 3 W at 2.42 Å
Volume 257.2 Å³ per formula unit, formation energy -8.45 eV per formula unit